Isostructural Sr2QUO6, Q = Nd, Ho, Er, Yb and Lu, Fm-3m (No. 225) (computed, machine-learned potential, ±0.9 kcal/mol per atom)

Sr2NdUO6: a 8.776 Å; volume per formula unit 169.0 Å³; energy of formation -775 kcal/mol. Sr2HoUO6: a 8.616 Å; volume per formula unit 159.9 Å³; energy of formation -802 kcal/mol. Sr2ErUO6: a 8.598 Å; volume per formula unit 158.9 Å³; energy of formation -805 kcal/mol. Sr2YbUO6: a 8.555 Å; volume per formula unit 156.5 Å³; energy of formation -794 kcal/mol. Sr2LuUO6: a 8.541 Å; volume per formula unit 155.8 Å³; energy of formation -809 kcal/mol.

* * *

Isostructural Sr2X, X = Si, Ge, Sn and Pb, Pnma (No. 62) (±0.05 eV per atom)

{"compound": "Sr2Si", "a (Å)": "8.071", "b (Å)": "5.106", "c (Å)": "9.519", "volume per formula unit (Å³)": "98.1", "X–Sr distance (Å)": "3.15", "energy of formation (eV per formula unit)": "-1.26"}
{"compound": "Sr2Ge", "a (Å)": "8.110", "b (Å)": "5.139", "c (Å)": "9.553", "volume per formula unit (Å³)": "99.5", "X–Sr distance (Å)": "3.17", "energy of formation (eV per formula unit)": "-1.79"}
{"compound": "Sr2Sn", "a (Å)": "8.361", "b (Å)": "5.325", "c (Å)": "10.038", "volume per formula unit (Å³)": "111.7", "X–Sr distance (Å)": "3.30", "energy of formation (eV per formula unit)": "-2.15"}
{"compound": "Sr2Pb", "a (Å)": "8.400", "b (Å)": "5.348", "c (Å)": "10.089", "volume per formula unit (Å³)": "113.3", "X–Sr distance (Å)": "3.32", "energy of formation (eV per formula unit)": "-2.03"}

* * *

Isostructural Sr2NR, R = Cl, Br and I, R-3m (No. 166) (±0.03 eV per atom)

- Sr2NCl: a 3.872 Å, c 20.911 Å, volume per formula unit 90.5 Å³, R–Sr distance 3.10 Å, formation energy from the elements -6.63 eV per formula unit
- Sr2NBr: a 3.913 Å, c 21.761 Å, volume per formula unit 96.2 Å³, R–Sr distance 3.22 Å, formation energy from the elements -5.99 eV per formula unit
- Sr2NI: a 3.991 Å, c 22.982 Å, volume per formula unit 105.7 Å³, R–Sr distance 3.41 Å, formation energy from the elements -5.14 eV per formula unit